Crystal structures of Os2C3N6 (computed, ±1.7 kcal/mol)

1) C2/c, 116.9 Å³ per formula unit, energy above the lowest 0.0 kcal/mol; a = 9.356 Å, b = 5.160 Å, c = 10.176 Å, β = 107.8 °
   Os (0.924, 0.274, 0.498): 6 N at 2.01–2.13 Å
   C (0.827, 0.585, 0.236): 2 N at 1.22–1.23 Å
   C (0.500, 0.568, 0.250): 2 N at 1.23 Å
   N (0.886, 0.564, 0.360): 1 C at 1.22 Å, 2 Os at 2.01–2.09 Å
   N (0.528, 0.566, 0.377): 1 C at 1.23 Å, 2 Os at 2.09–2.13 Å
   N (0.721, 0.117, 0.390): 1 C at 1.23 Å, 2 Os at 2.05–2.10 Å
2) C2/m, 140.8 Å³ per formula unit, energy above the lowest 35.4 kcal/mol; a = 17.179 Å, b = 3.281 Å, c = 5.012 Å, β = 94.5 °
   Os (0.176, 0.000, 0.902): 6 N at 1.89–2.14 Å
   C (0.319, 0.000, 0.598): 2 N at 1.21–1.26 Å
   C (0.500, 0.500, 0.000): 2 N at 1.21 Å
   N (0.166, 0.500, 0.634): 1 C at 1.21 Å, 2 Os at 2.12 Å
   N (0.202, 0.500, 0.168): 1 C at 1.26 Å, 3 Os at 2.14 Å
   N (0.069, 0.000, 0.964): 1 C at 1.21 Å, 1 Os at 1.89 Å

---

Crystal structures of Os3O (±7 meV/atom)

A) Fm-3m, 51.5 Å³ per formula unit, energy above the lowest 868 meV/atom; a = 5.904 Å
   Os (0.750, 0.250, 0.250): 4 O at 2.56 Å, 4 Os at 2.56 Å
   Os (0.500, 0.000, 0.000): 8 Os at 2.56 Å
   O (0.000, 0.000, 0.000): 8 Os at 2.56 Å
B) P2_1/m, 51.9 Å³ per formula unit, energy above the lowest 0 meV/atom; a = 5.983 Å, b = 2.733 Å, c = 6.343 Å, β = 91.4 °
   Os (0.907, 0.750, 0.144): 1 O at 2.05 Å, 6 Os at 2.55–2.70 Å
   Os (0.832, 0.750, 0.562): 1 O at 1.94 Å, 5 Os at 2.57–2.70 Å
   Os (0.350, 0.750, 0.128): 1 O at 2.03 Å, 5 Os at 2.65 Å
   O (0.625, 0.750, 0.322): 3 Os at 1.94–2.05 Å

---

Crystal structures of Os6HC18S2O19

a) P-1, 727.5 Å³ per formula unit, energy above the lowest 0 meV/atom; a = 9.075 Å, b = 11.940 Å, c = 13.925 Å, α = 86.9 °, β = 77.3 °, γ = 81.4 °
   H: 1 O at 0.96 Å
   Os: 3 to 4 C at 1.87–2.14 Å, 0 to 1 O at 2.11–2.13 Å, 0 to 2 S at 2.39–2.48 Å
   C: 1 O at 1.14–1.17 Å, 1 to 2 Os at 1.87–2.14 Å
   S: 3 to 4 Os at 2.39–2.48 Å
   O: 0 to 1 C at 1.14–1.17 Å, 0 to 1 H at 0.96 Å, 0 to 2 Os at 2.11–2.13 Å

b) P-1, 783.4 Å³ per formula unit, energy above the lowest 51 meV/atom; a = 9.635 Å, b = 12.106 Å, c = 13.758 Å, α = 90.2 °, β = 95.1 °, γ = 101.4 °
   H: 1 O at 0.97 Å
   Os: 2 to 4 C at 1.87–1.98 Å, 0 to 2 S at 2.35–2.47 Å, 0 to 1 Os at 2.68 Å, 0 to 1 O at 1.98 Å
   C: 1 O at 1.13–1.16 Å, 0 to 1 Os at 1.87–1.98 Å
   S: 3 Os at 2.35–2.47 Å
   O: 0 to 1 C at 1.13–1.16 Å, 0 to 1 H at 0.97 Å, 0 to 1 Os at 1.98 Å

---

Crystal structures of OsAu3

a) I4/mmm, 64.6 Å³ per formula unit, relative energy 0 meV/atom
   Os: 12 Au at 2.81–2.89 Å
   Au: 8 Au at 2.81–2.89 Å, 4 Os at 2.81 Å
   Au: 8 Au at 2.81 Å, 4 Os at 2.89 Å

b) Pm-3m, 64.7 Å³ per formula unit, relative energy 33 meV/atom
   Os: 12 Au at 2.84 Å
   Au: 4 Os at 2.84 Å, 8 Au at 2.84 Å